# Crystal structure (calculated, from a machine-learned potential, ±3 kJ/mol per atom)

Ba8ZrNb19O36
Space group P4/mmm (No. 123), 64 atoms in the conventional cell
Cell: a = 4.163 Å, c = 48.847 Å
Ba ×2 at 0.5000 0.5000 0.2092; neighbours 12 O at 2.83–2.95 Å
Ba ×2 at 0.5000 0.5000 0.4582; neighbours 12 O at 2.84–2.95 Å
Ba ×2 at 0.5000 0.5000 0.7070; neighbours 12 O at 2.84–2.95 Å
Ba ×2 at 0.5000 0.5000 0.9576; neighbours 12 O at 2.90–2.94 Å
Zr ×1 at 0.0000 0.0000 0.0000; neighbours 6 O at 2.08 Å
Nb ×4 at 0.0000 0.5000 0.1267; neighbours 4 O at 2.08–2.11 Å, 4 Nb at 2.87–2.89 Å
Nb ×4 at 0.0000 0.5000 0.3756; neighbours 4 O at 2.08–2.11 Å, 4 Nb at 2.87 Å
Nb ×2 at 0.0000 0.0000 0.1672; neighbours 5 O at 2.09–2.15 Å, 4 Nb at 2.87 Å
Nb ×2 at 0.0000 0.0000 0.4161; neighbours 5 O at 2.09–2.15 Å, 4 Nb at 2.87 Å
Nb ×2 at 0.0000 0.0000 0.6650; neighbours 5 O at 2.09–2.15 Å, 4 Nb at 2.87 Å
Nb ×2 at 0.0000 0.0000 0.9144; neighbours 5 O at 2.08 Å, 4 Nb at 2.89 Å
Nb ×2 at 0.0000 0.0000 0.2511; neighbours 6 O at 1.95–2.08 Å
Nb ×1 at 0.0000 0.0000 0.5000; neighbours 6 O at 1.95–2.08 Å
O ×2 at 0.0000 0.0000 0.2112; neighbours 2 Nb at 1.95–2.15 Å, 4 Ba at 2.95 Å
O ×2 at 0.0000 0.0000 0.4601; neighbours 2 Nb at 1.95–2.15 Å, 4 Ba at 2.95 Å
O ×2 at 0.0000 0.0000 0.7089; neighbours 2 Nb at 1.95–2.15 Å, 4 Ba at 2.95 Å
O ×2 at 0.0000 0.0000 0.9573; neighbours 1 Zr at 2.09 Å, 1 Nb at 2.09 Å, 4 Ba at 2.94 Å
O ×2 at 0.5000 0.0000 0.0000; neighbours 2 Zr at 2.08 Å, 4 Ba at 2.94 Å
O ×4 at 0.5000 0.0000 0.2512; neighbours 2 Nb at 2.08 Å, 4 Ba at 2.92 Å
O ×2 at 0.5000 0.0000 0.5000; neighbours 2 Nb at 2.08 Å, 4 Ba at 2.92 Å
O ×4 at 0.5000 0.0000 0.1699; neighbours 3 Nb at 2.09–2.11 Å, 2 Ba at 2.83 Å
O ×4 at 0.5000 0.0000 0.4187; neighbours 3 Nb at 2.09–2.11 Å, 2 Ba at 2.84 Å
O ×4 at 0.5000 0.0000 0.6675; neighbours 3 Nb at 2.09–2.11 Å, 2 Ba at 2.84 Å
O ×4 at 0.5000 0.0000 0.9163; neighbours 3 Nb at 2.08–2.10 Å, 2 Ba at 2.90 Å
O ×2 at 0.5000 0.5000 0.1269; neighbours 4 Nb at 2.08 Å
O ×2 at 0.5000 0.5000 0.3756; neighbours 4 Nb at 2.08 Å
Volume 846.7 Å³ per formula unit, formation energy −17669 kJ/mol

* * *

# Crystal structure (±0.03 eV per atom)

K4Ta2S11
Space group Pca2_1 (No. 29), 68 atoms in the conventional cell
Cell: a = 13.050 Å, b = 7.390 Å, c = 17.845 Å
K ×4 at 0.2729 0.3470 0.4314; neighbours 9 S at 3.03–3.98 Å
K ×4 at 0.2117 0.1983 0.6794; neighbours 10 S at 3.19–3.85 Å
K ×4 at 0.9619 0.2101 0.3304; neighbours 9 S at 3.24–3.93 Å
K ×4 at 0.5841 0.1837 0.5304; neighbours 10 S at 3.19–4.04 Å
Ta ×4 at 0.5636 0.2572 0.0852; neighbours 7 S at 2.23–2.79 Å
Ta ×4 at 0.6211 0.2037 0.2719; neighbours 7 S at 2.23–2.81 Å
S ×4 at 0.6829 0.2569 0.9768; neighbours 1 S at 2.08 Å, 1 Ta at 2.48 Å, 3 K at 3.09–3.24 Å
S ×4 at 0.4535 0.2405 0.3302; neighbours 1 S at 2.09 Å, 1 Ta at 2.44 Å, 4 K at 3.07–3.98 Å
S ×4 at 0.9786 0.0226 0.6801; neighbours 2 Ta at 2.48 Å, 4 K at 3.28–3.85 Å
S ×4 at 0.7541 0.2300 0.6666; neighbours 1 S at 2.08 Å, 2 Ta at 2.49–2.79 Å, 2 K at 3.22–3.31 Å
S ×4 at 0.8086 0.9754 0.8357; neighbours 1 Ta at 2.23 Å, 4 K at 3.12–3.93 Å
S ×4 at 0.0668 0.5958 0.3772; neighbours 1 S at 2.09 Å, 1 Ta at 2.50 Å, 4 K at 3.19–3.98 Å
S ×4 at 0.9806 0.4699 0.6880; neighbours 1 S at 2.08 Å, 2 Ta at 2.48–2.81 Å, 3 K at 3.55–4.04 Å
S ×4 at 0.0837 0.2546 0.5219; neighbours 1 Ta at 2.23 Å, 4 K at 3.03–3.78 Å
S ×4 at 0.6610 0.0081 0.0285; neighbours 1 S at 2.08 Å, 1 Ta at 2.46 Å, 4 K at 3.26–3.57 Å
S ×4 at 0.8970 0.5794 0.5998; neighbours 1 S at 2.08 Å, 1 Ta at 2.45 Å, 3 K at 3.25–3.46 Å
S ×4 at 0.7352 0.4121 0.7541; neighbours 1 S at 2.08 Å, 1 Ta at 2.45 Å, 3 K at 3.19–3.63 Å
Volume 430.2 Å³ per formula unit, formation energy -18.15 eV per formula unit